# Crystal structures (calculated, ±0.04 eV per atom)

MgPb4Cr4O16
Space group P1 (No. 1), 25 atoms in the conventional cell
Cell: a = 6.933 Å, b = 7.281 Å, c = 7.627 Å, α = 87.30 °, β = 89.90 °, γ = 79.40 °
Mg ×1 at 0.5771 0.8949 0.1246; neighbours 4 O at 1.94–1.98 Å
Cr ×1 at 0.3776 0.3083 0.6637; neighbours 4 O at 1.64–1.69 Å
Cr ×1 at 0.8594 0.7765 0.7989; neighbours 4 O at 1.60–1.68 Å
Cr ×1 at 0.1384 0.2036 0.1768; neighbours 4 O at 1.63–1.67 Å
Cr ×1 at 0.6449 0.6825 0.4221; neighbours 5 O at 1.71–2.04 Å
Pb ×1 at 0.9103 0.2834 0.6161; neighbours 7 O at 2.27–2.85 Å
Pb ×1 at 0.6181 0.3464 0.1807; neighbours 6 O at 2.24–2.84 Å
Pb ×1 at 0.1682 0.6999 0.3257; neighbours 6 O at 2.28–3.07 Å
Pb ×1 at 0.3362 0.7904 0.7922; neighbours 7 O at 2.16–3.01 Å
O ×1 at 0.2934 0.1172 0.7229; neighbours 1 Cr at 1.65 Å, 2 Pb at 2.38–2.81 Å
O ×1 at 0.2468 0.3824 0.2175; neighbours 1 Cr at 1.66 Å, 2 Pb at 2.46–2.56 Å
O ×1 at 0.7345 0.8715 0.3388; neighbours 1 Cr at 1.71 Å, 1 Mg at 1.95 Å, 1 Pb at 3.04 Å
O ×1 at 0.7581 0.6385 0.6700; neighbours 2 Cr at 1.68–2.04 Å, 1 Pb at 2.66 Å
O ×1 at 0.1781 0.4613 0.5872; neighbours 1 Cr at 1.69 Å, 2 Pb at 2.46–2.58 Å
O ×1 at 0.3088 0.0305 0.1055; neighbours 1 Cr at 1.67 Å, 1 Mg at 1.94 Å, 1 Pb at 3.01 Å
O ×1 at 0.8070 0.4695 0.3753; neighbours 1 Cr at 1.79 Å, 2 Pb at 2.27–2.30 Å
O ×1 at 0.6748 0.9256 0.8876; neighbours 1 Cr at 1.68 Å, 1 Mg at 1.95 Å, 1 Pb at 2.82 Å
O ×1 at 0.9891 0.6550 0.9523; neighbours 1 Cr at 1.60 Å, 1 Pb at 3.00 Å
O ×1 at 0.4039 0.7417 0.5194; neighbours 1 Cr at 1.81 Å, 2 Pb at 2.16–2.28 Å
O ×1 at 0.9642 0.2650 0.0305; neighbours 1 Cr at 1.63 Å, 1 Pb at 2.64 Å
O ×1 at 0.5451 0.2648 0.5103; neighbours 1 Cr at 1.65 Å, 2 Pb at 2.63–2.69 Å
O ×1 at 0.0069 0.8884 0.6825; neighbours 1 Cr at 1.65 Å, 2 Pb at 2.40–2.85 Å
O ×1 at 0.5051 0.6536 0.2036; neighbours 1 Cr at 1.97 Å, 1 Mg at 1.98 Å, 2 Pb at 2.24–2.48 Å
O ×1 at 0.0446 0.1242 0.3578; neighbours 1 Cr at 1.65 Å, 2 Pb at 2.43–3.07 Å
O ×1 at 0.4740 0.3952 0.8297; neighbours 1 Cr at 1.64 Å, 2 Pb at 2.84–2.86 Å
Volume 378.0 Å³ per formula unit, formation energy -41.45 eV per formula unit

MgPb4Cr4O16
Space group P-1 (No. 2), 25 atoms in the conventional cell
Cell: a = 6.793 Å, b = 7.207 Å, c = 7.560 Å, α = 90.71 °, β = 90.48 °, γ = 103.32 °
Mg ×1 at 0.5000 0.0000 0.5000; neighbours 4 O at 1.98–2.01 Å
Cr ×2 at 0.6212 0.3291 0.3257; neighbours 4 O at 1.66–1.76 Å
Cr ×2 at 0.1248 0.8012 0.1676; neighbours 4 O at 1.63–1.67 Å
Pb ×2 at 0.0920 0.2752 0.3710; neighbours 8 O at 2.41–2.91 Å
Pb ×2 at 0.3840 0.2223 0.8805; neighbours 8 O at 2.34–3.02 Å
O ×2 at 0.6987 0.1156 0.3139; neighbours 1 Cr at 1.74 Å, 1 Mg at 2.01 Å, 2 Pb at 2.68–2.77 Å
O ×2 at 0.7818 0.3816 0.7858; neighbours 1 Cr at 1.63 Å, 2 Pb at 2.72–2.78 Å
O ×2 at 0.8265 0.4882 0.3949; neighbours 1 Cr at 1.66 Å, 2 Pb at 2.41–2.63 Å
O ×2 at 0.6788 0.0304 0.8973; neighbours 1 Cr at 1.67 Å, 2 Pb at 2.46–2.69 Å
O ×2 at 0.9454 0.7515 0.0125; neighbours 1 Cr at 1.66 Å, 2 Pb at 2.43–2.91 Å
O ×2 at 0.5677 0.7478 0.5159; neighbours 1 Cr at 1.76 Å, 1 Mg at 1.98 Å, 2 Pb at 2.50–3.02 Å
O ×2 at 0.0308 0.8825 0.3483; neighbours 1 Cr at 1.67 Å, 2 Pb at 2.48–2.77 Å
O ×2 at 0.4900 0.6149 0.8576; neighbours 1 Cr at 1.67 Å, 2 Pb at 2.34–2.76 Å
Volume 360.1 Å³ per formula unit, formation energy -41.43 eV per formula unit

MgCrPtO2
Space group R3m (No. 160), 15 atoms in the conventional cell
Cell: a = 2.876 Å, c = 24.202 Å
Mg ×3 at 0.6667 0.3333 0.7319; neighbours 3 O at 2.17 Å
Cr ×3 at 0.6667 0.3333 0.8430; neighbours 6 O at 1.91–2.10 Å
Pt ×3 at 0.0000 0.0000 0.9823; neighbours 1 O at 2.44 Å
O ×3 at 0.0000 0.0000 0.8816; neighbours 3 Cr at 1.91 Å, 1 Pt at 2.44 Å
O ×3 at 0.3333 0.6667 0.7900; neighbours 3 Cr at 2.10 Å, 3 Mg at 2.17 Å
Volume 57.8 Å³ per formula unit, formation energy -8.20 eV per formula unit

Rb2MgCr2O14
Space group P2_1/c (No. 14), 38 atoms in the conventional cell
Cell: a = 6.119 Å, b = 13.328 Å, c = 8.348 Å, β = 94.46 °
Rb ×4 at 0.2137 0.2852 0.7560; neighbours 10 O at 2.78–3.68 Å
Mg ×2 at 0.5000 0.0000 0.0000; neighbours 6 O at 2.00–2.13 Å
Cr ×4 at 0.2623 0.9019 0.4761; neighbours 4 O at 1.60–1.92 Å
O ×4 at 0.4960 0.8500 0.4596; neighbours 1 Cr at 1.60 Å, 2 Rb at 2.98–3.18 Å
O ×4 at 0.2085 0.5133 0.8418; neighbours 1 Cr at 1.61 Å, 1 Rb at 3.12 Å
O ×4 at 0.7121 0.8859 0.0397; neighbours 1 O at 1.35 Å, 1 Mg at 2.01 Å, 2 Rb at 2.86 Å
O ×4 at 0.2884 0.9760 0.6742; neighbours 1 O at 1.32 Å, 1 Cr at 1.92 Å
O ×4 at 0.5207 0.6348 0.6042; neighbours 1 O at 1.35 Å, 1 Mg at 2.00 Å, 2 Rb at 2.78–3.68 Å
O ×4 at 0.3825 0.9202 0.7898; neighbours 1 O at 1.32 Å, 1 Mg at 2.13 Å, 1 Rb at 3.10 Å
O ×4 at 0.0665 0.8212 0.4855; neighbours 1 Cr at 1.62 Å, 2 Rb at 2.90 Å
Volume 339.4 Å³ per formula unit, formation energy -22.33 eV per formula unit

RbMg6CrO8
Space group Pmmm (No. 47), 16 atoms in the conventional cell
Cell: a = 4.408 Å, b = 4.514 Å, c = 8.633 Å
Rb ×1 at 0.0000 0.5000 0.0000; neighbours 6 O at 2.20–2.44 Å
Mg ×1 at 0.5000 0.0000 0.0000; neighbours 6 O at 2.19–2.26 Å
Mg ×1 at 0.5000 0.0000 0.5000; neighbours 6 O at 2.13–2.26 Å
Mg ×2 at 0.5000 0.5000 0.7500; neighbours 6 O at 2.16–2.26 Å
Mg ×2 at 0.0000 0.0000 0.7534; neighbours 6 O at 2.13–2.28 Å
Cr ×1 at 0.0000 0.5000 0.5000; neighbours 6 O at 1.87–2.26 Å
O ×2 at 0.0000 0.5000 0.7171; neighbours 1 Cr at 1.87 Å, 4 Mg at 2.22–2.28 Å, 1 Rb at 2.44 Å
O ×2 at 0.5000 0.0000 0.7462; neighbours 6 Mg at 2.13–2.26 Å
O ×1 at 0.5000 0.5000 0.0000; neighbours 4 Mg at 2.16–2.26 Å, 2 Rb at 2.20 Å
O ×1 at 0.5000 0.5000 0.5000; neighbours 4 Mg at 2.16–2.26 Å, 2 Cr at 2.20 Å
O ×1 at 0.0000 0.0000 0.0000; neighbours 4 Mg at 2.13–2.20 Å, 2 Rb at 2.26 Å
O ×1 at 0.0000 0.0000 0.5000; neighbours 4 Mg at 2.19–2.20 Å, 2 Cr at 2.26 Å
Volume 171.8 Å³ per formula unit, formation energy -38.10 eV per formula unit

Rb4MgCr4U4O24
Space group P1 (No. 1), 37 atoms in the conventional cell
Cell: a = 6.747 Å, b = 8.487 Å, c = 10.323 Å, α = 90.27 °, β = 104.71 °, γ = 90.38 °
Rb ×1 at 0.9514 0.7961 0.6544; neighbours 11 O at 2.68–3.52 Å
Rb ×1 at 0.0606 0.2434 0.8795; neighbours 11 O at 2.78–3.55 Å
Rb ×1 at 0.9588 0.7429 0.1376; neighbours 11 O at 2.81–3.59 Å
Rb ×1 at 0.0534 0.2130 0.3325; neighbours 11 O at 2.74–3.49 Å
Mg ×1 at 0.8764 0.4090 0.5643; neighbours 5 O at 1.98–2.28 Å
U ×1 at 0.4717 0.4779 0.6723; neighbours 7 O at 1.91–2.32 Å
U ×1 at 0.5207 0.9773 0.8225; neighbours 7 O at 1.81–2.38 Å
U ×1 at 0.5084 0.5248 0.3202; neighbours 7 O at 1.82–2.35 Å
U ×1 at 0.4870 0.0193 0.1786; neighbours 7 O at 1.82–2.38 Å
Cr ×1 at 0.5991 0.1454 0.5532; neighbours 5 O at 1.72–1.95 Å
Cr ×1 at 0.3982 0.6424 0.9465; neighbours 5 O at 1.58–1.90 Å
Cr ×1 at 0.3875 0.8558 0.4504; neighbours 5 O at 1.58–1.91 Å
Cr ×1 at 0.6148 0.3535 0.0554; neighbours 5 O at 1.58–1.91 Å
O ×1 at 0.8553 0.1765 0.5672; neighbours 1 Cr at 1.72 Å, 1 Mg at 1.98 Å, 3 Rb at 3.07–3.38 Å
O ×1 at 0.1598 0.6340 0.9355; neighbours 1 Cr at 1.58 Å, 3 Rb at 2.91–3.40 Å
O ×1 at 0.1504 0.8671 0.4428; neighbours 1 Cr at 1.58 Å, 3 Rb at 2.90–3.25 Å
O ×1 at 0.8534 0.3593 0.0668; neighbours 1 Cr at 1.58 Å, 3 Rb at 2.83–3.36 Å
O ×1 at 0.5358 0.2113 0.7048; neighbours 1 Cr at 1.81 Å, 2 U at 2.32–2.35 Å, 1 Rb at 3.55 Å
O ×1 at 0.4414 0.7042 0.7865; neighbours 1 Cr at 1.83 Å, 2 U at 2.29–2.38 Å, 1 Rb at 3.34 Å
O ×1 at 0.4319 0.7902 0.2916; neighbours 1 Cr at 1.83 Å, 2 U at 2.32–2.35 Å, 1 Rb at 3.21 Å
O ×1 at 0.5703 0.2919 0.2143; neighbours 1 Cr at 1.82 Å, 2 U at 2.35–2.38 Å, 1 Rb at 3.25 Å
O ×1 at 0.1805 0.4470 0.6216; neighbours 1 U at 1.92 Å, 1 Mg at 2.01 Å, 3 Rb at 3.41–3.49 Å
O ×1 at 0.7983 0.9544 0.8766; neighbours 1 U at 1.83 Å, 3 Rb at 3.01–3.20 Å
O ×1 at 0.7945 0.5455 0.3996; neighbours 1 U at 1.90 Å, 1 Mg at 2.02 Å, 3 Rb at 3.33–3.59 Å
O ×1 at 0.2107 0.0501 0.1222; neighbours 1 U at 1.83 Å, 3 Rb at 2.96–3.13 Å
O ×1 at 0.7606 0.9855 0.2398; neighbours 1 U at 1.82 Å, 2 Rb at 2.74–2.81 Å
O ×1 at 0.2349 0.4888 0.2535; neighbours 1 U at 1.82 Å, 2 Rb at 2.85–2.92 Å
O ×1 at 0.2455 0.0038 0.7684; neighbours 1 U at 1.81 Å, 2 Rb at 2.68–2.78 Å
O ×1 at 0.7636 0.4999 0.7132; neighbours 1 U at 1.91 Å, 1 Mg at 2.03 Å, 2 Rb at 2.94–3.17 Å
O ×1 at 0.5568 0.5609 0.1077; neighbours 2 Cr at 1.87–1.91 Å, 1 U at 2.32 Å, 1 Rb at 3.06 Å
O ×1 at 0.4429 0.0625 0.3948; neighbours 2 Cr at 1.84–1.91 Å, 1 U at 2.35 Å, 1 Rb at 2.85 Å
O ×1 at 0.5342 0.3580 0.4899; neighbours 1 Cr at 1.94 Å, 2 U at 2.23–2.27 Å, 1 Mg at 2.28 Å, 1 Rb at 3.45 Å
O ×1 at 0.5634 0.9289 0.6069; neighbours 2 Cr at 1.85–1.95 Å, 1 U at 2.35 Å, 1 Rb at 2.79 Å
O ×1 at 0.5244 0.1567 0.9920; neighbours 1 Cr at 1.83 Å, 2 U at 2.31 Å, 1 Rb at 3.14 Å
O ×1 at 0.4537 0.6514 0.5086; neighbours 1 Cr at 1.86 Å, 2 U at 2.23–2.33 Å, 1 Rb at 3.52 Å
O ×1 at 0.4865 0.8397 0.0101; neighbours 1 Cr at 1.84 Å, 2 U at 2.31–2.33 Å, 1 Rb at 3.24 Å
O ×1 at 0.4615 0.4377 0.8931; neighbours 2 Cr at 1.88–1.90 Å, 1 U at 2.32 Å, 1 Rb at 3.13 Å
Volume 571.8 Å³ per formula unit, formation energy -99.56 eV per formula unit

MgCr3S6O24
Space group R3 (No. 146), 102 atoms in the conventional cell
Cell: a = 8.054 Å, c = 22.086 Å
Mg ×3 at 0.3333 0.6667 0.0246; neighbours 6 O at 2.03 Å
Cr ×3 at 0.0000 0.0000 0.1526; neighbours 6 O at 1.95–1.98 Å
Cr ×3 at 0.3333 0.6667 0.3107; neighbours 6 O at 1.96 Å
Cr ×3 at 0.6667 0.3333 0.1802; neighbours 6 O at 1.88–1.90 Å
S ×9 at 0.9552 0.3294 0.0847; neighbours 4 O at 1.43–1.51 Å
S ×9 at 0.2923 0.2927 0.2490; neighbours 4 O at 1.44–1.49 Å
O ×9 at 0.9000 0.1327 0.1020; neighbours 1 S at 1.47 Å, 1 Cr at 1.98 Å
O ×9 at 0.8849 0.4166 0.1312; neighbours 1 S at 1.51 Å, 1 Cr at 1.88 Å
O ×9 at 0.1425 0.2296 0.2019; neighbours 1 S at 1.48 Å, 1 Cr at 1.95 Å
O ×9 at 0.8064 0.5562 0.2289; neighbours 1 S at 1.49 Å, 1 Cr at 1.90 Å
O ×9 at 0.4594 0.1377 0.0269; neighbours 1 S at 1.47 Å, 1 Cr at 1.96 Å
O ×9 at 0.1589 0.4507 0.0809; neighbours 1 S at 1.43 Å, 1 Mg at 2.03 Å
O ×9 at 0.1236 0.6230 0.2554; neighbours 1 S at 1.47 Å, 1 Cr at 1.97 Å
O ×9 at 0.9771 0.7827 0.3054; neighbours 1 S at 1.44 Å, 1 Mg at 2.03 Å
Volume 413.6 Å³ per formula unit, formation energy -61.06 eV per formula unit
Same arrangement of atoms: Mn3FeP6O24, FeSb3P6O24, Co3WP6O24, Fe3NbP6O24

MgCr3S6O24
Space group P1 (No. 1), 34 atoms in the conventional cell
Cell: a = 8.159 Å, b = 8.239 Å, c = 8.318 Å, α = 61.22 °, β = 61.35 °, γ = 60.69 °
Mg ×1 at 0.4981 0.5078 0.5028; neighbours 6 O at 2.14–2.41 Å
Cr ×1 at 0.6348 0.6543 0.0645; neighbours 6 O at 1.95–2.03 Å
Cr ×1 at 0.3650 0.3437 0.9400; neighbours 6 O at 1.90–2.00 Å
Cr ×1 at 0.1323 0.1445 0.5718; neighbours 6 O at 1.84–1.93 Å
S ×1 at 0.5218 0.9667 0.2572; neighbours 4 O at 1.40–1.53 Å
S ×1 at 0.2558 0.5257 0.2519; neighbours 4 O at 1.41–1.52 Å
S ×1 at 0.9530 0.2582 0.2590; neighbours 4 O at 1.40–1.53 Å
S ×1 at 0.0507 0.7495 0.7365; neighbours 4 O at 1.41–1.52 Å
S ×1 at 0.7636 0.4598 0.7286; neighbours 4 O at 1.41–1.54 Å
S ×1 at 0.4689 0.0448 0.7414; neighbours 4 O at 1.41–1.52 Å
O ×1 at 0.4552 0.8942 0.9354; neighbours 1 S at 1.48 Å, 1 Cr at 1.96 Å
O ×1 at 0.8910 0.6976 0.9134; neighbours 1 S at 1.46 Å, 1 Cr at 1.96 Å
O ×1 at 0.6459 0.9875 0.3130; neighbours 1 S at 1.40 Å
O ×1 at 0.6883 0.5182 0.8986; neighbours 1 S at 1.46 Å, 1 Cr at 1.95 Å
O ×1 at 0.3085 0.0140 0.3810; neighbours 1 S at 1.50 Å, 1 Cr at 1.92 Å
O ×1 at 0.5773 0.7555 0.2703; neighbours 1 S at 1.53 Å, 1 Cr at 2.02 Å, 1 Mg at 2.15 Å
O ×1 at 0.3962 0.5789 0.2746; neighbours 1 S at 1.52 Å, 1 Cr at 2.03 Å, 1 Mg at 2.14 Å
O ×1 at 0.0955 0.6889 0.1986; neighbours 1 S at 1.41 Å
O ×1 at 0.7488 0.4082 0.2589; neighbours 1 S at 1.51 Å, 1 Cr at 2.01 Å, 1 Mg at 2.23 Å
O ×1 at 0.0419 0.9356 0.7393; neighbours 1 S at 1.51 Å, 1 Cr at 1.84 Å
O ×1 at 0.0468 0.7629 0.5628; neighbours 1 S at 1.41 Å
O ×1 at 0.8033 0.6067 0.5481; neighbours 1 S at 1.41 Å
O ×1 at 0.2019 0.3761 0.4444; neighbours 1 S at 1.49 Å, 1 Cr at 1.90 Å
O ×1 at 0.9486 0.2492 0.4488; neighbours 1 S at 1.53 Å, 1 Cr at 1.84 Å
O ×1 at 0.9823 0.0799 0.2502; neighbours 1 S at 1.40 Å
O ×1 at 0.2514 0.6046 0.7597; neighbours 1 S at 1.52 Å, 1 Cr at 2.00 Å, 1 Mg at 2.28 Å
O ×1 at 0.9334 0.2734 0.7619; neighbours 1 S at 1.49 Å, 1 Cr at 1.93 Å
O ×1 at 0.6058 0.4018 0.7363; neighbours 1 S at 1.54 Å, 1 Cr at 1.98 Å, 1 Mg at 2.14 Å
O ×1 at 0.3686 0.2503 0.7583; neighbours 1 S at 1.52 Å, 1 Cr at 1.98 Å, 1 Mg at 2.41 Å
O ×1 at 0.6646 0.0258 0.6124; neighbours 1 S at 1.41 Å
O ×1 at 0.3865 0.4183 0.1107; neighbours 1 S at 1.48 Å, 1 Cr at 1.90 Å
O ×1 at 0.3396 0.0275 0.6753; neighbours 1 S at 1.49 Å, 1 Cr at 1.88 Å
O ×1 at 0.0969 0.3552 0.1048; neighbours 1 S at 1.47 Å, 1 Cr at 1.93 Å
O ×1 at 0.5255 0.0825 0.0540; neighbours 1 S at 1.48 Å, 1 Cr at 1.93 Å
Volume 405.1 Å³ per formula unit, formation energy -57.40 eV per formula unit